## Bond lengths by coordination number (calculated)

| bond | neighbours | average length, median (Å) | average length, middle 80% (Å) | crystals | example |
| --- | --- | --- | --- | --- | --- |
| Pd(II)–N | 2 | 1.93 | 1.85–1.99 | 8 | LiPdN |


bond: Pr–F, Pr–F, Pr–F
neighbours: 6, 8, 9
average length, median (Å): 2.25, 2.36, 2.40
average length, middle 80% (Å): 2.24–2.27, 2.35–2.48, 2.27–2.45
crystals: 16, 10, 8
example: Cs2NaPrF6, Sr2PrF6, Cs2PrF6


bond: Pr(III)–F, Pr(III)–F, Pr(III)–F
neighbours: 6, 8, 9
average length, median (Å): 2.26, 2.36, 2.40
average length, middle 80% (Å): 2.25–2.27, 2.34–2.38, 2.38–2.45
crystals: 13, 7, 5
example: Rb2AgPrF6, PrZrF7, PrZr3F15


bond: Pr(IV)–O, Pr(IV)–O
neighbours: 6, 8
average length, median (Å): 2.22, 2.32
average length, middle 80% (Å): 2.20–2.24, 2.30–2.46
crystals: 26, 6
example: BaPrO3, PrHfO4


bond	neighbours	average length, median (Å)	average length, middle 80% (Å)	crystals	example
Ru(II)–N	3	1.95	1.91–2.05	4	LiRuN


| bond | neighbours | average length, median (Å) | average length, middle 80% (Å) | crystals | example |
| --- | --- | --- | --- | --- | --- |
| Sc–Cl | 3 | 2.62 | 2.58–2.72 | 6 | ScCl |
| Sc–Cl | 5 | 2.68 | 2.61–2.70 | 6 | Sc7Cl12 |
| Sc–Cl | 6 | 2.47 | 2.46–2.54 | 57 | CsRb2ScCl6 |